## Crystal structure (calculated, ±0.9 kcal/mol per atom)

AcCrO3
Space group Pm-3m (No. 221), 5 atoms in the conventional cell
Cell: a = 3.917 Å
Ac ×1 at 0.0000 0.0000 0.0000
Cr ×1 at 0.5000 0.5000 0.5000
O ×3 at 0.5000 0.5000 0.0000
Volume 60.1 Å³ per formula unit, formation energy -365 kcal/mol
Same arrangement of atoms: CsSmCl3, NaTiO3, YbTcO3, YbPuO3